## Relaxed crystal structures (computed, from a machine-learned potential, ±3 kJ/mol per atom)

Ba2ZnCuV2F14
Space group C2/c (No. 15), 80 atoms in the conventional cell
Cell: a = 13.872 Å, b = 5.180 Å, c = 14.440 Å, β = 91.61 °
Ba ×8 at 0.8147 0.9333 0.8784; neighbours 12 F at 2.61–3.35 Å
V ×8 at 0.8806 0.9881 0.6263; neighbours 6 F at 1.89–1.98 Å
Zn ×4 at 0.5000 0.9484 0.7500; neighbours 6 F at 2.07–2.13 Å
Cu ×4 at 0.0000 0.5000 0.5000; neighbours 6 F at 1.92–2.32 Å
F ×8 at 0.5042 0.3849 0.1632; neighbours 1 V at 1.90 Å, 1 Zn at 2.13 Å, 1 Ba at 2.76 Å
F ×8 at 0.8629 0.7163 0.0467; neighbours 1 V at 1.93 Å, 1 Cu at 2.32 Å, 2 Ba at 2.74–2.83 Å
F ×8 at 0.7469 0.4033 0.9114; neighbours 1 V at 1.89 Å, 3 Ba at 2.66–3.29 Å
F ×8 at 0.9504 0.5690 0.8768; neighbours 1 Cu at 1.92 Å, 1 Zn at 2.07 Å, 1 Ba at 2.67 Å
F ×8 at 0.8279 0.1978 0.7255; neighbours 1 V at 1.96 Å, 2 Ba at 2.61–2.74 Å
F ×8 at 0.8887 0.6979 0.7093; neighbours 1 V at 1.92 Å, 1 Zn at 2.09 Å, 2 Ba at 2.94–3.35 Å
F ×8 at 0.5760 0.6933 0.4861; neighbours 1 Cu at 1.92 Å, 1 V at 1.98 Å, 1 Ba at 2.79 Å
Volume 259.3 Å³ per formula unit, formation energy -6229 kJ/mol

---

Sn3PO4F3
Space group R3 (No. 146), 33 atoms in the conventional cell
Cell: a = 11.791 Å, c = 4.598 Å
Sn ×9 at 0.5441 0.0944 0.8246; neighbours 2 F at 2.07–2.24 Å, 3 O at 2.10–2.92 Å
P ×3 at 0.0000 0.0000 0.9922; neighbours 4 O at 1.53–1.55 Å
O ×3 at 0.6667 0.3333 0.6631; neighbours 1 P at 1.55 Å, 3 Sn at 2.55 Å
O ×9 at 0.2711 0.5239 0.5598; neighbours 1 P at 1.53 Å, 2 Sn at 2.10–2.92 Å
F ×9 at 0.2005 0.2680 0.4413; neighbours 2 Sn at 2.07–2.24 Å
Volume 184.5 Å³ per formula unit, formation energy -2349 kJ/mol